## Crystal structures (calculated, from a machine-learned potential, ±3 kJ/mol per atom)

SiO2
Space group P1 (No. 1), 84 atoms in the conventional cell
Cell: a = 5.017 Å, b = 13.828 Å, c = 22.015 Å, α = 90.01 °, β = 90.04 °, γ = 90.47 °
Si: neighbours 4 O at 1.60–1.62 Å
O: neighbours 2 Si at 1.60–1.62 Å
Volume 54.5 Å³ per formula unit, formation energy -914 kJ/mol

SiO2
Space group P4_122 (No. 91), 192 atoms in the conventional cell
Cell: a = 12.507 Å, c = 26.265 Å
Si ×8 at 0.9548 0.7999 0.0542; neighbours 4 O at 1.60 Å
Si ×8 at 0.9571 0.5441 0.0548; neighbours 4 O at 1.60 Å
Si ×8 at 0.7106 0.7962 0.0569; neighbours 4 O at 1.60 Å
Si ×8 at 0.7128 0.5437 0.0596; neighbours 4 O at 1.60 Å
Si ×8 at 0.3305 0.7893 0.0581; neighbours 4 O at 1.60–1.61 Å
Si ×8 at 0.3328 0.5360 0.0551; neighbours 4 O at 1.60 Å
Si ×8 at 0.5282 0.8564 0.1265; neighbours 4 O at 1.60 Å
Si ×4 at 0.5264 0.4736 0.1250; neighbours 4 O at 1.60 Å
Si ×4 at 0.1377 0.8623 0.1250; neighbours 4 O at 1.60 Å
O ×8 at 0.8323 0.8359 0.0597; neighbours 2 Si at 1.60 Å
O ×4 at 0.0000 0.8386 0.0000; neighbours 2 Si at 1.61 Å
O ×8 at 0.0219 0.8536 0.0993; neighbours 2 Si at 1.60 Å
O ×8 at 0.9651 0.6721 0.0581; neighbours 2 Si at 1.61 Å
O ×8 at 0.8355 0.5066 0.0624; neighbours 2 Si at 1.60 Å
O ×4 at 0.0000 0.5056 0.0000; neighbours 2 Si at 1.61 Å
O ×8 at 0.0282 0.4923 0.0990; neighbours 2 Si at 1.60 Å
O ×8 at 0.6423 0.8595 0.0988; neighbours 2 Si at 1.60 Å
O ×8 at 0.7045 0.6704 0.0687; neighbours 2 Si at 1.61 Å
O ×8 at 0.6616 0.8184 0.0013; neighbours 2 Si at 1.60 Å
O ×8 at 0.6458 0.4850 0.1033; neighbours 2 Si at 1.60 Å
O ×8 at 0.6631 0.5137 0.0049; neighbours 2 Si at 1.60 Å
O ×8 at 0.4379 0.8284 0.0852; neighbours 2 Si at 1.60 Å
O ×8 at 0.3156 0.6621 0.0655; neighbours 2 Si at 1.61 Å
O ×8 at 0.2284 0.8484 0.0821; neighbours 2 Si at 1.60 Å
O ×8 at 0.4431 0.4961 0.0796; neighbours 2 Si at 1.60 Å
O ×8 at 0.2336 0.4725 0.0796; neighbours 2 Si at 1.61 Å
Volume 64.2 Å³ per formula unit, formation energy -912 kJ/mol

SiO2
Space group C2/c (No. 15), 36 atoms in the conventional cell
Cell: a = 12.544 Å, b = 4.982 Å, c = 4.570 Å, β = 101.13 °
Si ×8 at 0.3366 0.3551 0.1700; neighbours 6 O at 1.73–1.80 Å, 1 Si at 2.63 Å
Si ×4 at 0.5000 0.8574 0.2500; neighbours 6 O at 1.76–1.79 Å
O ×8 at 0.0905 0.8731 0.9607; neighbours 3 Si at 1.76–1.80 Å
O ×8 at 0.4252 0.8775 0.5389; neighbours 3 Si at 1.76–1.79 Å
O ×8 at 0.2583 0.6027 0.3166; neighbours 3 Si at 1.73–1.79 Å
Volume 23.3 Å³ per formula unit, formation energy -867 kJ/mol

## Crystal structure (±0.03 eV per atom)

SiO2
Space group Pmna (No. 53), 72 atoms in the conventional cell
Cell: a = 20.360 Å, b = 7.171 Å, c = 9.518 Å
Si ×8 at 0.1860 0.0185 0.6661; neighbours 4 O at 1.60–1.62 Å
Si ×8 at 0.0732 0.7406 0.6541; neighbours 4 O at 1.60–1.63 Å
Si ×8 at 0.1293 0.3811 0.6135; neighbours 4 O at 1.60–1.64 Å
O ×4 at 0.1990 0.0000 0.5000; neighbours 2 Si at 1.61 Å
O ×8 at 0.1244 0.1080 0.2873; neighbours 2 Si at 1.61 Å
O ×4 at 0.1731 0.5000 0.5000; neighbours 2 Si at 1.64 Å
O ×8 at 0.1712 0.2352 0.7035; neighbours 2 Si at 1.60–1.62 Å
O ×4 at 0.2500 0.0474 0.2500; neighbours 2 Si at 1.60 Å
O ×8 at 0.0923 0.4668 0.2892; neighbours 2 Si at 1.62 Å
O ×8 at 0.0771 0.7346 0.4830; neighbours 2 Si at 1.63 Å
O ×4 at 0.0000 0.7943 0.7018; neighbours 2 Si at 1.60 Å
Volume 57.9 Å³ per formula unit, formation energy -9.30 eV per formula unit